# Polymorphs of Sr2LaMn2O7 (computed, machine-learned potential, ±8 kJ/mol)

1) I4/mmm, 147.5 Å³ per formula unit, energy above the lowest 0.0 kJ/mol
   Sr: 9 O at 2.46–2.73 Å
   La: 12 O at 2.66–2.72 Å
   Mn: 6 O at 1.90–1.96 Å
   O: 1 to 2 Mn at 1.90–1.96 Å, 0 to 4 La at 2.66–2.72 Å, 0 to 5 Sr at 2.46–2.73 Å

2) I4mm, 147.6 Å³ per formula unit, energy above the lowest 26.8 kJ/mol
   Sr: 9 to 12 O at 2.47–2.84 Å
   La: 9 O at 2.36–2.73 Å
   Mn: 6 O at 1.87–2.02 Å
   O: 1 to 2 Mn at 1.87–2.02 Å, 0 to 4 La at 2.36–2.73 Å, 1 to 4 Sr at 2.47–2.84 Å


# Polymorphs of Sr2LaSbO6 (±1.5 kcal/mol)

1) Pn-3, 151.0 Å³ per formula unit, relative energy 8.4 kcal/mol
   Sr: 12 O at 2.99 Å
   Sr: 8 O at 2.52–3.08 Å
   La: 6 O at 2.35 Å
   Sb: 6 O at 1.98 Å
   O: 1 Sb at 1.98 Å, 1 La at 2.35 Å, 3 Sr at 2.52–3.08 Å
2) Fm-3m, 154.9 Å³ per formula unit, relative energy 24.4 kcal/mol
   Sr: 12 O at 3.02 Å
   La: 6 O at 2.30 Å
   Sb: 6 O at 1.96 Å
   O: 1 Sb at 1.96 Å, 1 La at 2.30 Å, 4 Sr at 3.02 Å
3) P2_1/c, 148.8 Å³ per formula unit, relative energy 0.0 kcal/mol
   Sr: 8 O at 2.51–3.01 Å
   La: 6 O at 2.36–2.38 Å
   Sb: 6 O at 1.99 Å
   O: 1 Sb at 1.99 Å, 1 La at 2.36 Å, 3 Sr at 2.53–2.99 Å
   O: 1 Sb at 2.00 Å, 1 La at 2.38 Å, 3 Sr at 2.53–3.01 Å
   O: 1 Sb at 1.99 Å, 1 La at 2.38 Å, 2 Sr at 2.51–2.61 Å


# Polymorphs of Sr2Mg (±1.9 kJ/mol)

a) I4/mcm, 131.0 Å³ per formula unit, relative energy 1.8 kJ/mol; a = 8.637 Å, c = 7.024 Å
   Sr (0.834, 0.666, 0.500): 4 Mg at 3.67 Å, 11 Sr at 4.06–4.56 Å
   Mg (0.500, 0.500, 0.250): 2 Mg at 3.51 Å, 8 Sr at 3.67 Å

b) Ibam, 131.2 Å³ per formula unit, relative energy 1.8 kJ/mol; a = 8.653 Å, b = 8.679 Å, c = 6.986 Å
   Sr (0.334, 0.834, 0.000): 4 Mg at 3.67 Å, 11 Sr at 4.06–4.58 Å
   Mg (0.000, 0.000, 0.750): 2 Mg at 3.49 Å, 8 Sr at 3.67 Å

c) Cmcm, 127.1 Å³ per formula unit, relative energy 10.0 kJ/mol; a = 4.172 Å, b = 19.537 Å, c = 6.239 Å
   Sr (0.000, 0.919, 0.750): 6 Mg at 3.57–3.76 Å, 8 Sr at 4.09–4.47 Å
   Sr (0.500, 0.717, 0.750): 2 Mg at 3.59 Å, 10 Sr at 3.97–4.47 Å
   Mg (0.000, 0.567, 0.750): 8 Sr at 3.57–3.76 Å

d) I4/mmm, 126.6 Å³ per formula unit, relative energy 0.0 kJ/mol; a = 4.182 Å, c = 14.483 Å
   Sr (0.000, 0.000, 0.143): 4 Mg at 3.61 Å, 9 Sr at 4.14–4.29 Å
   Mg (0.500, 0.500, 0.000): 8 Sr at 3.61 Å

e) P6_3/mmc, 133.9 Å³ per formula unit, relative energy 34.6 kJ/mol; a = 4.158 Å, c = 17.886 Å
   Sr (0.667, 0.333, 0.402): 3 Mg at 3.62 Å, 9 Sr at 4.16–4.26 Å
   Mg (0.333, 0.667, 0.250): 6 Sr at 3.62 Å

f) R32, 130.0 Å³ per formula unit, relative energy 40.8 kJ/mol; a = 6.954 Å, c = 18.635 Å
   Sr (0.324, 0.324, 0.000): 4 Mg at 3.85–3.88 Å, 8 Sr at 3.90–4.07 Å
   Sr (0.333, 0.667, 0.167): 6 Sr at 3.90 Å, 6 Mg at 4.01 Å
   Mg (0.000, 0.000, 0.168): 9 Sr at 3.85–4.01 Å

g) P-3m1, 126.5 Å³ per formula unit, relative energy 12.8 kJ/mol; a = 6.186 Å, c = 7.635 Å
   Sr (0.667, 0.333, 0.247): 5 Mg at 3.57–3.82 Å, 6 Sr at 4.04–4.06 Å
   Sr (0.000, 0.000, 0.500): 8 Sr at 3.82–4.06 Å, 6 Mg at 4.04 Å
   Sr (0.000, 0.000, 0.000): 8 Sr at 3.82–4.04 Å, 6 Mg at 4.06 Å
   Mg (0.333, 0.667, 0.253): 11 Sr at 3.57–4.06 Å

h) P-3m1, 134.8 Å³ per formula unit, relative energy 39.3 kJ/mol; a = 4.160 Å, c = 17.989 Å
   Sr (0.333, 0.667, 0.793): 3 Mg at 3.62 Å, 9 Sr at 4.16–4.26 Å
   Sr (0.667, 0.333, 0.597): 12 Sr at 4.16–4.26 Å
   Mg (0.667, 0.333, 0.944): 3 Mg at 3.13 Å, 3 Sr at 3.62 Å


# Polymorphs of Sr2Mg4La14Ga12O45 (±12 kcal/mol)

A) P1, 934.0 Å³ per formula unit, relative energy 2.3 kcal/mol; a = 5.509 Å, b = 5.525 Å, c = 35.470 Å, α = 87.4 °, β = 86.0 °, γ = 60.1 °
   Sr: 10 O at 2.47–3.25 Å
   La: 9 to 12 O at 2.38–3.16 Å
   Mg: 5 O at 1.89–2.08 Å
   Ga: 5 to 6 O at 1.83–2.11 Å
   O: 0 to 2 Mg at 1.89–2.08 Å, 0 to 2 Ga at 1.83–2.11 Å, 1 to 4 La at 2.38–3.16 Å, 0 to 2 Sr at 2.47–3.25 Å

B) P1, 934.4 Å³ per formula unit, relative energy 0.0 kcal/mol; a = 5.476 Å, b = 5.525 Å, c = 35.632 Å, α = 89.0 °, β = 86.0 °, γ = 60.3 °
   Sr: 10 O at 2.48–3.23 Å
   La: 9 to 12 O at 2.35–3.33 Å
   Mg: 5 O at 1.89–2.12 Å
   Ga: 5 to 6 O at 1.83–2.12 Å
   O: 0 to 2 Mg at 1.89–2.12 Å, 0 to 2 Ga at 1.83–2.12 Å, 1 to 4 La at 2.35–3.33 Å, 0 to 2 Sr at 2.48–3.23 Å

C) P1, 947.4 Å³ per formula unit, relative energy 17.4 kcal/mol; a = 5.493 Å, b = 5.498 Å, c = 36.323 Å, α = 89.5 °, β = 85.8 °, γ = 60.1 °
   Sr: 10 O at 2.43–3.39 Å
   La: 8 to 12 O at 2.30–3.40 Å
   Mg: 5 O at 1.93–2.24 Å
   Ga: 4 to 6 O at 1.80–2.09 Å
   O: 0 to 2 Ga at 1.80–2.09 Å, 1 to 4 La at 2.30–3.40 Å, 0 to 2 Sr at 2.43–3.39 Å, 0 to 2 Mg at 1.93–2.24 Å